## Crystal structures (computed, machine-learned potential, ±0.03 eV/atom)

Na3MgHf3P5SO24
Space group P1 (No. 1), 111 atoms in the conventional cell
Cell: a = 8.781 Å, b = 8.782 Å, c = 22.354 Å, α = 89.59 °, β = 89.56 °, γ = 60.08 °
Na: neighbours 5 to 8 O at 2.28–3.05 Å
Hf: neighbours 6 O at 1.98–2.18 Å
Mg: neighbours 6 O at 1.97–2.27 Å
P: neighbours 4 O at 1.48–1.57 Å
S: neighbours 4 O at 1.43–1.50 Å
O: neighbours 0 to 1 P at 1.48–1.57 Å, 0 to 1 Mg at 1.97–2.27 Å, 0 to 2 Na at 2.28–3.05 Å, 0 to 1 S at 1.43–1.50 Å, 0 to 1 Hf at 1.98–2.18 Å
Volume 498.0 Å³ per formula unit, formation energy -2.872 eV/atom

Na5Mg2Hf2P5SO24
Space group P1 (No. 1), 117 atoms in the conventional cell
Cell: a = 8.841 Å, b = 8.845 Å, c = 21.836 Å, α = 90.01 °, β = 90.18 °, γ = 119.95 °
Na: neighbours 6 to 8 O at 2.28–3.04 Å
Hf: neighbours 6 O at 1.95–2.23 Å
Mg: neighbours 6 O at 1.97–2.26 Å
P: neighbours 4 O at 1.49–1.58 Å
S: neighbours 4 O at 1.44–1.50 Å
O: neighbours 0 to 1 S at 1.44–1.50 Å, 0 to 1 Mg at 1.97–2.26 Å, 0 to 3 Na at 2.28–3.04 Å, 0 to 1 P at 1.49–1.58 Å, 0 to 1 Hf at 1.95–2.23 Å
Volume 493.2 Å³ per formula unit, formation energy -2.783 eV/atom

Na3Mg2Hf2P3S3O24
Space group P1 (No. 1), 111 atoms in the conventional cell
Cell: a = 8.726 Å, b = 8.734 Å, c = 22.097 Å, α = 89.73 °, β = 89.96 °, γ = 60.06 °
Na: neighbours 6 to 8 O at 2.29–2.96 Å
Hf: neighbours 6 O at 1.96–2.21 Å
Mg: neighbours 6 O at 1.94–2.25 Å
P: neighbours 4 O at 1.48–1.56 Å
S: neighbours 4 O at 1.44–1.50 Å
O: neighbours 0 to 1 P at 1.48–1.56 Å, 0 to 1 Mg at 1.94–2.25 Å, 0 to 2 Na at 2.29–2.96 Å, 0 to 1 Hf at 1.96–2.21 Å, 0 to 1 S at 1.44–1.50 Å
Volume 486.4 Å³ per formula unit, formation energy -2.599 eV/atom

Na6MgHf3Si2P4O24
Space group P1 (No. 1), 40 atoms in the conventional cell
Cell: a = 8.932 Å, b = 8.954 Å, c = 8.957 Å, α = 90.70 °, β = 119.28 °, γ = 119.84 °
Na ×1 at 0.0000 0.5071 0.9999
Na ×1 at 0.0049 0.0098 0.5212
Na ×1 at 0.8382 0.2534 0.2185
Na ×1 at 0.1477 0.7586 0.7694
Na ×1 at 0.4982 0.3783 0.7700
Na ×1 at 0.4808 0.5828 0.2272
Hf ×1 at 0.2995 0.6508 0.4441
Hf ×1 at 0.7061 0.8515 0.0598
Hf ×1 at 0.7009 0.3487 0.5553
Mg ×1 at 0.2953 0.1495 0.9431
Si ×1 at 0.7916 0.5414 0.2411
Si ×1 at 0.2024 0.4512 0.7552
P ×1 at 0.2142 0.2494 0.2628
P ×1 at 0.7894 0.7499 0.7346
P ×1 at 0.4848 0.9475 0.2328
P ×1 at 0.5128 0.0527 0.7602
O ×1 at 0.0061 0.5816 0.2732
O ×1 at 0.6715 0.9575 0.2491
O ×1 at 0.0023 0.4351 0.7336
O ×1 at 0.3301 0.0430 0.7415
O ×1 at 0.4040 0.2978 0.4524
O ×1 at 0.2498 0.2267 0.1198
O ×1 at 0.5934 0.6957 0.5488
O ×1 at 0.7552 0.7829 0.8816
O ×1 at 0.3529 0.7638 0.2494
O ×1 at 0.7913 0.7228 0.2318
O ×1 at 0.6596 0.2366 0.7540
O ×1 at 0.2042 0.2760 0.7653
O ×1 at 0.5889 0.1094 0.3959
O ×1 at 0.6021 0.3632 0.0657
O ×1 at 0.4274 0.8949 0.6048
O ×1 at 0.4061 0.6368 0.9343
O ×1 at 0.3537 0.9639 0.0571
O ×1 at 0.7826 0.5043 0.4169
O ×1 at 0.6440 0.0326 0.9394
O ×1 at 0.2165 0.5053 0.5860
O ×1 at 0.1884 0.4098 0.2587
O ×1 at 0.0162 0.0858 0.2381
O ×1 at 0.8025 0.5834 0.7472
O ×1 at 0.9845 0.9085 0.7599
Volume 510.1 Å³ per formula unit, formation energy -2.983 eV/atom

Na7MgHf3Si3P3O24
Space group P1 (No. 1), 123 atoms in the conventional cell
Cell: a = 9.001 Å, b = 9.005 Å, c = 22.064 Å, α = 90.13 °, β = 90.41 °, γ = 119.93 °
Na: neighbours 5 to 8 O at 2.28–3.05 Å
Hf: neighbours 6 O at 1.95–2.23 Å
Mg: neighbours 6 O at 1.96–2.28 Å
Si: neighbours 4 O at 1.57–1.65 Å
P: neighbours 4 O at 1.50–1.57 Å
O: neighbours 0 to 1 P at 1.50–1.57 Å, 0 to 1 Mg at 1.96–2.28 Å, 0 to 3 Na at 2.28–3.05 Å, 0 to 1 Hf at 1.95–2.23 Å, 0 to 1 Si at 1.57–1.65 Å
Volume 516.6 Å³ per formula unit, formation energy -2.991 eV/atom

Na2Mg3HfS6O24
Space group P3 (No. 143), 108 atoms in the conventional cell
Cell: a = 8.604 Å, c = 22.013 Å
Na ×1 at 0.0000 0.0000 0.5075
Na ×1 at 0.0000 0.0000 0.0059
Na ×1 at 0.6667 0.3333 0.8285
Na ×1 at 0.6667 0.3333 0.3374
Na ×1 at 0.3333 0.6667 0.1754
Na ×1 at 0.3333 0.6667 0.6605
Hf ×1 at 0.0000 0.0000 0.3564
Hf ×1 at 0.0000 0.0000 0.8497
Hf ×1 at 0.3333 0.6667 0.0238
Mg ×1 at 0.0000 0.0000 0.6424
Mg ×1 at 0.0000 0.0000 0.1500
Mg ×1 at 0.6667 0.3333 0.6802
Mg ×1 at 0.6667 0.3333 0.1901
Mg ×1 at 0.6667 0.3333 0.9807
Mg ×1 at 0.6667 0.3333 0.4850
Mg ×1 at 0.3333 0.6667 0.5220
Mg ×1 at 0.3333 0.6667 0.3163
Mg ×1 at 0.3333 0.6667 0.8081
S ×3 at 0.2973 0.9984 0.2481
S ×3 at 0.3002 0.2978 0.7474
S ×3 at 0.9638 0.3348 0.5840
S ×3 at 0.9513 0.6271 0.0833
S ×3 at 0.6252 0.6622 0.9148
S ×3 at 0.6194 0.9621 0.4168
O ×3 at 0.1976 0.0045 0.3026
O ×3 at 0.2051 0.1950 0.8058
O ×3 at 0.8011 0.9925 0.6968
O ×3 at 0.7892 0.8049 0.1936
O ×3 at 0.8751 0.3431 0.6398
O ×3 at 0.8699 0.5222 0.1370
O ×3 at 0.4603 0.3213 0.0272
O ×3 at 0.4594 0.1407 0.5299
O ×3 at 0.5352 0.6756 0.9708
O ×3 at 0.5391 0.8552 0.4702
O ×3 at 0.1253 0.6542 0.3606
O ×3 at 0.1332 0.4723 0.8617
O ×3 at 0.0107 0.8192 0.4132
O ×3 at 0.0192 0.1933 0.9162
O ×3 at 0.9886 0.1777 0.5861
O ×3 at 0.9735 0.8060 0.0856
O ×3 at 0.6889 0.1637 0.7495
O ×3 at 0.6934 0.5295 0.2486
O ×3 at 0.6435 0.5040 0.9179
O ×3 at 0.6392 0.1398 0.4197
O ×3 at 0.3479 0.4875 0.0804
O ×3 at 0.3583 0.8598 0.5815
O ×3 at 0.3194 0.8418 0.2523
O ×3 at 0.3142 0.4730 0.7520
Volume 470.4 Å³ per formula unit, formation energy -2.207 eV/atom
Same arrangement of atoms: Na2Zn3SnS6O24, Na2Zn3ZrS6O24, Na2Ca3ZrS6O24, Na2Mg3TiS6O24